## Relaxed crystal structures (computed, ±4 kJ/mol per atom)

Sn4P3NO12
Space group P1 (No. 1), 40 atoms in the conventional cell
Cell: a = 7.802 Å, b = 9.257 Å, c = 9.684 Å, α = 117.01 °, β = 95.55 °, γ = 95.83 °
Sn ×1 at 0.4567 0.3758 0.3195; neighbours 3 O at 2.06–2.09 Å
Sn ×1 at 0.3688 0.8307 0.6124; neighbours 5 O at 2.07–2.77 Å
Sn ×1 at 0.3208 0.6624 0.1317; neighbours 3 O at 2.06–2.16 Å
Sn ×1 at 0.8164 0.6028 0.7008; neighbours 3 O at 2.05–2.14 Å
Sn ×1 at 0.9231 0.1352 0.4137; neighbours 4 O at 1.94–2.24 Å, 1 Sn at 2.82 Å
Sn ×1 at 0.9049 0.3169 0.8956; neighbours 3 O at 2.05–2.12 Å
Sn ×1 at 0.2290 0.2120 0.6314; neighbours 4 O at 1.96–2.27 Å, 1 Sn at 2.82 Å
Sn ×1 at 0.7596 0.6491 0.2742; neighbours 4 O at 2.07–2.84 Å
P ×1 at 0.4971 0.0626 0.3839; neighbours 4 O at 1.51–1.56 Å
P ×1 at 0.4842 0.2277 0.9106; neighbours 4 O at 1.51–1.58 Å
P ×1 at 0.3922 0.6113 0.7625; neighbours 4 O at 1.51–1.57 Å
P ×1 at 0.9314 0.9281 0.6124; neighbours 4 O at 1.51–1.59 Å
P ×1 at 0.9663 0.8176 0.0798; neighbours 4 O at 1.51–1.55 Å
P ×1 at 0.0043 0.3819 0.2567; neighbours 4 O at 1.51–1.55 Å
N ×1 at 0.6051 0.9779 0.0459
N ×1 at 0.1662 0.0512 0.9744
O ×1 at 0.3974 0.1421 0.3024; neighbours 1 P at 1.51 Å, 1 Sn at 2.09 Å
O ×1 at 0.4723 0.0428 0.8168; neighbours 1 P at 1.52 Å, 1 Sn at 2.07 Å
O ×1 at 0.4149 0.6358 0.9287; neighbours 1 P at 1.51 Å, 1 Sn at 2.08 Å
O ×1 at 0.8698 0.7621 0.5999; neighbours 1 P at 1.51 Å, 2 Sn at 2.14–2.84 Å
O ×1 at 0.9232 0.9863 0.1944; neighbours 1 P at 1.55 Å, 1 Sn at 1.94 Å
O ×1 at 0.8985 0.2811 0.0907; neighbours 1 P at 1.54 Å, 1 Sn at 2.06 Å
O ×1 at 0.1922 0.3558 0.2593; neighbours 1 P at 1.51 Å, 1 Sn at 2.06 Å
O ×1 at 0.1328 0.9770 0.6403; neighbours 1 P at 1.55 Å, 2 Sn at 2.27–2.36 Å
O ×1 at 0.1607 0.8206 0.1171; neighbours 1 P at 1.52 Å, 1 Sn at 2.06 Å
O ×1 at 0.5636 0.6710 0.7224; neighbours 1 P at 1.55 Å, 2 Sn at 2.13–2.68 Å
O ×1 at 0.6837 0.1619 0.4588; neighbours 1 P at 1.55 Å, 1 Sn at 1.97 Å
O ×1 at 0.6416 0.3191 0.8825; neighbours 1 P at 1.54 Å, 1 Sn at 2.05 Å
O ×1 at 0.4875 0.2849 0.0838; neighbours 1 P at 1.51 Å, 1 Sn at 2.09 Å
O ×1 at 0.2571 0.7062 0.7302; neighbours 1 P at 1.53 Å, 1 Sn at 2.14 Å
O ×1 at 0.5067 0.8834 0.2804; neighbours 1 P at 1.51 Å, 1 Sn at 2.16 Å
O ×1 at 0.9126 0.7979 0.9168; neighbours 1 P at 1.51 Å, 1 Sn at 2.05 Å
O ×1 at 0.9195 0.3277 0.3681; neighbours 1 P at 1.55 Å, 1 Sn at 2.02 Å
O ×1 at 0.8507 0.0647 0.7291; neighbours 1 P at 1.51 Å, 1 Sn at 2.12 Å
O ×1 at 0.4043 0.0774 0.5246; neighbours 1 P at 1.56 Å, 2 Sn at 1.99–2.77 Å
O ×1 at 0.3187 0.2820 0.8527; neighbours 1 P at 1.58 Å, 1 Sn at 1.96 Å
O ×1 at 0.3365 0.4247 0.6421; neighbours 1 P at 1.57 Å, 1 Sn at 2.01 Å
O ×1 at 0.8739 0.9089 0.4426; neighbours 1 P at 1.59 Å, 2 Sn at 2.23 Å
O ×1 at 0.8616 0.6785 0.0969; neighbours 1 P at 1.54 Å, 1 Sn at 2.07 Å
O ×1 at 0.9931 0.5648 0.3138; neighbours 1 P at 1.54 Å, 1 Sn at 2.12 Å
Volume 305.9 Å³ per formula unit, formation energy -3317 kJ/mol

---

Sr3P6N8O6
Space group P-3 (No. 147), 23 atoms in the conventional cell
Cell: a = 7.266 Å, c = 6.001 Å
Sr ×2 at 0.6667 0.3333 0.3832; neighbours 6 O at 2.66–2.85 Å, 5 N at 2.79–3.21 Å
Sr ×1 at 0.0000 0.0000 0.5000; neighbours 6 O at 2.61 Å, 6 N at 3.30 Å
P ×6 at 0.8249 0.6021 0.8888; neighbours 1 O at 1.52 Å, 3 N at 1.59–1.71 Å
N ×6 at 0.3306 0.3027 0.1072; neighbours 2 P at 1.59 Å, 2 Sr at 2.87–3.30 Å
N ×2 at 0.3333 0.6667 0.0816; neighbours 3 P at 1.71 Å, 2 Sr at 2.79–3.21 Å
O ×6 at 0.0714 0.3631 0.3392; neighbours 1 P at 1.52 Å, 3 Sr at 2.61–2.85 Å
Volume 274.3 Å³ per formula unit, formation energy -3978 kJ/mol

---

P3N4TeO18
Space group Pc (No. 7), 52 atoms in the conventional cell
Cell: a = 9.166 Å, b = 6.114 Å, c = 14.786 Å, β = 119.06 °
Te ×2 at 0.9544 0.3520 0.4282; neighbours 5 O at 1.78–2.25 Å
P ×2 at 0.2986 0.0637 0.3505; neighbours 4 O at 1.50–1.55 Å
P ×2 at 0.6041 0.4546 0.8641; neighbours 3 O at 1.46–1.60 Å, 1 N at 1.90 Å
P ×2 at 0.7486 0.0726 0.1333; neighbours 3 O at 1.47–1.49 Å
N ×2 at 0.0337 0.6499 0.2364; neighbours 1 O at 1.07 Å
N ×2 at 0.7535 0.2310 0.8717; neighbours 2 O at 1.20–1.27 Å, 1 P at 1.90 Å
N ×2 at 0.3126 0.9931 0.6393; neighbours 1 O at 1.07 Å
N ×2 at 0.5919 0.5084 0.0842; neighbours 1 O at 1.07 Å
O ×2 at 0.4743 0.4234 0.5692; neighbours 1 N at 1.07 Å
O ×2 at 0.2461 0.7065 0.7999; neighbours 1 P at 1.55 Å
O ×2 at 0.0160 0.4320 0.6681; neighbours 1 N at 1.07 Å
O ×2 at 0.9195 0.3111 0.2998; neighbours 1 Te at 1.78 Å
O ×2 at 0.7897 0.8452 0.1729; neighbours 1 P at 1.48 Å
O ×2 at 0.2370 0.0087 0.4278; neighbours 1 P at 1.54 Å
O ×2 at 0.0196 0.1160 0.5189; neighbours 1 Te at 1.86 Å
O ×2 at 0.2511 0.0980 0.7643; neighbours 1 P at 1.50 Å
O ×2 at 0.7549 0.6137 0.9374; neighbours 1 P at 1.60 Å, 1 Te at 1.91 Å
O ×2 at 0.5935 0.1680 0.1255; neighbours 1 P at 1.49 Å
O ×2 at 0.5288 0.5099 0.7544; neighbours 1 P at 1.46 Å
O ×2 at 0.9001 0.7106 0.3933; neighbours 1 N at 1.27 Å, 1 Te at 2.25 Å
O ×2 at 0.7100 0.9556 0.3506; neighbours 1 N at 1.20 Å
O ×2 at 0.1462 0.4635 0.5333; neighbours 1 Te at 1.82 Å
O ×2 at 0.4817 0.8932 0.9290; neighbours 1 P at 1.53 Å
O ×2 at 0.5203 0.3777 0.9204; neighbours 1 P at 1.46 Å
O ×2 at 0.2969 0.8196 0.6321; neighbours 1 N at 1.07 Å
O ×2 at 0.8498 0.1942 0.0981; neighbours 1 P at 1.47 Å
Volume 362.1 Å³ per formula unit, formation energy -1849 kJ/mol

---

ThP2N2O8
Space group Fdd2 (No. 43), 104 atoms in the conventional cell
Cell: a = 10.885 Å, b = 19.225 Å, c = 8.483 Å
Th ×8 at 0.5000 0.5000 0.3069; neighbours 6 O at 2.28–2.32 Å
P ×16 at 0.2792 0.4352 0.6053; neighbours 4 O at 1.50–1.65 Å
N ×16 at 0.0972 0.5577 0.3637; neighbours 1 O at 1.31 Å
O ×16 at 0.3712 0.4770 0.5133; neighbours 1 P at 1.50 Å, 1 Th at 2.29 Å
O ×16 at 0.5727 0.7295 0.4210; neighbours 1 P at 1.51 Å, 1 Th at 2.28 Å
O ×16 at 0.2370 0.3696 0.5253; neighbours 1 P at 1.50 Å, 1 Th at 2.32 Å
O ×16 at 0.3526 0.4013 0.7577; neighbours 1 N at 1.31 Å, 1 P at 1.65 Å
Volume 221.9 Å³ per formula unit, formation energy -2258 kJ/mol

---

## Mixtures of solids and their lowest-energy products at 0 K

P3N5 + TbN: no products of lower energy found

SnCl2 + MoCl6 → MoCl4 + SnCl4
Formation energies (eV): SnCl2 −3.461; MoCl6 −5.414; MoCl4 −4.795; SnCl4 −5.674.
ΔE = 1×(−4.795) + 1×(−5.674) − 1×(−3.461) − 1×(−5.414) ≈ −1.59 ± 0.07 eV

PdCl2 + BaCl2: no products of lower energy found

ThCl4 + BiCl3: no products of lower energy found

AsBr3 + OsBr4: no products of lower energy found

NiBr2 + SnBr4: no products of lower energy found

Y2Se3 + Bi2Se3: no products of lower energy found

LiF + PdF2: no products of lower energy found

6 Tl2O + 2 As2O3 → As + 3 Tl + 3 Tl3AsO4
Formation energies (eV): Tl2O −1.68; As2O3 −6.90; As 0.00; Tl 0.00; Tl3AsO4 −9.34.
ΔE = 1×(0.00) + 3×(0.00) + 3×(−9.34) − 6×(−1.68) − 2×(−6.90) = −4.14 ± 0.6 eV

SmF3 + PdF4: no products of lower energy found

---

P3N5 + ErN: no products of lower energy found

PaCl5 + PrCl3: no products of lower energy found

Y2Se3 + Mo: no products of lower energy found